# Crystal structures (calculated, ±1.2 kcal/mol per atom)

### Pr7Mn8O24
Space group Cm (No. 8), 78 atoms in the conventional cell
Cell: a = 10.820 Å, b = 15.241 Å, c = 7.616 Å, β = 134.61 °
Pr ×4 at 0.1436 0.7539 0.2569; neighbours 12 O at 2.39–3.23 Å
Pr ×2 at 0.6103 0.5000 0.7571; neighbours 12 O at 2.39–3.13 Å
Pr ×4 at 0.1384 0.7517 0.7526; neighbours 12 O at 2.37–3.05 Å
Pr ×2 at 0.1174 0.5000 0.7558; neighbours 12 O at 2.36–3.15 Å
Pr ×2 at 0.6099 0.0000 0.2352; neighbours 12 O at 2.40–3.15 Å
Mn ×4 at 0.3765 0.6244 0.7547; neighbours 6 O at 1.92–1.97 Å
Mn ×4 at 0.3758 0.8765 0.2508; neighbours 6 O at 1.93–1.97 Å
Mn ×4 at 0.3798 0.6234 0.2514; neighbours 6 O at 1.93–1.98 Å
Mn ×4 at 0.8735 0.6231 0.7459; neighbours 6 O at 1.89–1.97 Å
O ×4 at 0.4002 0.6455 0.5251; neighbours 2 Mn at 1.96 Å, 4 Pr at 2.41–3.15 Å
O ×4 at 0.3465 0.7506 0.1903; neighbours 2 Mn at 1.95–1.97 Å, 4 Pr at 2.37–3.05 Å
O ×4 at 0.1252 0.8834 0.0103; neighbours 2 Mn at 1.92 Å, 3 Pr at 2.54–2.88 Å
O ×4 at 0.3470 0.8958 0.9706; neighbours 2 Mn at 1.94 Å, 4 Pr at 2.42–3.23 Å
O ×4 at 0.4012 0.7504 0.8193; neighbours 2 Mn at 1.95–1.97 Å, 4 Pr at 2.39–3.06 Å
O ×2 at 0.8447 0.0000 0.6759; neighbours 2 Mn at 1.94 Å, 3 Pr at 2.40–2.92 Å
O ×4 at 0.9078 0.6459 0.5321; neighbours 2 Mn at 1.94 Å, 3 Pr at 2.40–2.75 Å
O ×4 at 0.1265 0.6433 0.4671; neighbours 2 Mn at 1.97 Å, 4 Pr at 2.42–3.15 Å
O ×4 at 0.1279 0.8536 0.4862; neighbours 2 Mn at 1.93–1.94 Å, 3 Pr at 2.41–3.13 Å
O ×2 at 0.3900 0.5000 0.3161; neighbours 2 Mn at 1.93 Å, 3 Pr at 2.39–3.04 Å
O ×4 at 0.6256 0.8854 0.0311; neighbours 2 Mn at 1.96–1.98 Å, 4 Pr at 2.42–3.05 Å
O ×4 at 0.8278 0.8864 0.9522; neighbours 2 Mn at 1.92 Å, 3 Pr at 2.37–3.16 Å
O ×2 at 0.3773 0.0000 0.7208; neighbours 2 Mn at 1.89 Å, 3 Pr at 2.42–3.09 Å
O ×2 at 0.4286 0.0000 0.3235; neighbours 2 Mn at 1.93 Å, 3 Pr at 2.36–3.10 Å
Volume 447.0 Å³ per formula unit, formation energy -2562 kcal/mol

---

### Ca14MnBi11
Space group I4_1/acd (No. 142), 208 atoms in the conventional cell, origin choice 2
Cell: a = 16.977 Å, c = 22.367 Å
Ca ×32 at 0.1775 0.0917 0.3431; neighbours 6 Bi at 3.21–3.82 Å, 5 Ca at 3.65–4.19 Å
Ca ×32 at 0.1270 0.7737 0.7531; neighbours 6 Bi at 3.20–3.87 Å, 1 Mn at 3.61 Å, 7 Ca at 3.86–4.39 Å
Ca ×32 at 0.1762 0.2085 0.0780; neighbours 6 Bi at 3.22–3.29 Å, 7 Ca at 3.65–4.30 Å
Ca ×16 at 0.2500 0.1036 0.5000; neighbours 6 Bi at 3.19–3.38 Å, 8 Ca at 3.72–3.96 Å
Mn ×8 at 0.5000 0.7500 0.3750; neighbours 4 Bi at 2.81 Å, 4 Ca at 3.61 Å
Bi ×32 at 0.9941 0.1082 0.3103; neighbours 1 Mn at 2.81 Å, 7 Ca at 3.20–3.87 Å
Bi ×16 at 0.3619 0.1119 0.3750; neighbours 8 Ca at 3.23–3.38 Å, 1 Bi at 3.32 Å
Bi ×32 at 0.7228 0.8798 0.2033; neighbours 8 Ca at 3.19–3.82 Å
Bi ×8 at 0.0000 0.2500 0.1250; neighbours 8 Ca at 3.25–3.50 Å, 2 Bi at 3.32 Å
Volume 805.8 Å³ per formula unit, formation energy -580 kcal/mol

---

### Ba2AsSe4O3
Space group P1 (No. 1), 10 atoms in the conventional cell
Cell: a = 6.331 Å, b = 6.414 Å, c = 6.736 Å, α = 111.33 °, β = 100.42 °, γ = 90.10 °
Ba ×1 at 0.7458 0.1980 0.0156; neighbours 3 O at 2.57–2.75 Å, 5 Se at 3.23–3.61 Å
Ba ×1 at 0.1983 0.7505 0.0624; neighbours 4 O at 2.55–3.56 Å, 4 Se at 3.26–3.61 Å
As ×1 at 0.2975 0.3631 0.5624; neighbours 3 Se at 2.34–2.47 Å
Se ×1 at 0.2750 0.2959 0.1872; neighbours 1 As at 2.38 Å, 4 Ba at 3.30–3.37 Å
Se ×1 at 0.3736 0.0139 0.5822; neighbours 1 As at 2.34 Å, 2 Ba at 3.23–3.26 Å
Se ×1 at 0.9144 0.3107 0.5780; neighbours 1 Se at 2.38 Å, 1 As at 2.47 Å, 3 Ba at 3.54–3.61 Å
Se ×1 at 0.7857 0.6519 0.5580; neighbours 1 O at 1.75 Å, 1 Se at 2.38 Å
O ×1 at 0.9306 0.8608 0.7920; neighbours 1 Se at 1.75 Å, 2 Ba at 2.55–2.57 Å
O ×1 at 0.6293 0.8139 0.0744; neighbours 1 O at 1.33 Å, 2 Ba at 2.74 Å
O ×1 at 0.7474 0.6390 0.0541; neighbours 1 O at 1.33 Å, 3 Ba at 2.74–3.56 Å
Volume 249.9 Å³ per formula unit, formation energy -267 kcal/mol